# Relaxed crystal structures (calculated, machine-learned potential, ±5 kJ/mol per atom)

### MgMnN2
Space group Pbca (No. 61), 64 atoms in the conventional cell
Cell: a = 5.120 Å, b = 11.088 Å, c = 13.668 Å
Mg ×8 at 0.6236 0.5460 0.1809
Mg ×8 at 0.8453 0.7936 0.0637
Mn ×8 at 0.6404 0.4520 0.4377
Mn ×8 at 0.8334 0.8012 0.3007
N ×8 at 0.7551 0.9710 0.3121
N ×8 at 0.7595 0.7951 0.4366
N ×8 at 0.7117 0.9696 0.0543
N ×8 at 0.6723 0.7322 0.1946
Volume 48.5 Å³ per formula unit, formation energy −137 kJ/mol

### MgMn5N4
Space group P2_1/m (No. 11), 20 atoms in the conventional cell
Cell: a = 4.962 Å, b = 6.433 Å, c = 7.492 Å, β = 94.78 °
Mg ×2 at 0.7224 0.2500 0.2591
Mn ×4 at 0.2480 0.5015 0.4035
Mn ×4 at 0.2525 0.4956 0.0420
Mn ×2 at 0.7151 0.7500 0.2627
N ×4 at 0.9586 0.9959 0.2092
N ×2 at 0.4974 0.7500 0.5051
N ×2 at 0.4980 0.7500 0.0023
Volume 119.1 Å³ per formula unit, formation energy −296 kJ/mol

### Mg2MnN2
Space group C2/m (No. 12), 20 atoms in the conventional cell
Cell: a = 10.149 Å, b = 4.141 Å, c = 6.495 Å, β = 115.45 °
Mg ×4 at 0.8301 0.5000 0.9474
Mg ×4 at 0.9813 0.0000 0.7764
Mn ×4 at 0.6503 0.0000 0.5999
N ×4 at 0.8219 0.0000 0.8958
N ×4 at 0.5042 0.0000 0.2856
Volume 61.6 Å³ per formula unit, formation energy −302 kJ/mol

### MgMnN2
Space group P2_1 (No. 4), 16 atoms in the conventional cell
Cell: a = 5.955 Å, b = 4.176 Å, c = 7.055 Å, β = 90.87 °
Mg ×2 at 0.5839 0.0560 0.3770
Mg ×2 at 0.9152 0.5557 0.8781
Mn ×2 at 0.5799 0.0427 0.8751
Mn ×2 at 0.9227 0.5553 0.3751
N ×2 at 0.5637 0.5786 0.8991
N ×2 at 0.9298 0.0567 0.3827
N ×2 at 0.5758 0.5576 0.3504
N ×2 at 0.8852 0.0574 0.8673
Volume 43.8 Å³ per formula unit, formation energy −170 kJ/mol

### NaMg14Mn
Space group P-6m2 (No. 187), 16 atoms in the conventional cell
Cell: a = 6.383 Å, c = 10.255 Å
Na ×1 at 0.0000 0.0000 0.5000
Mg ×3 at 0.9975 0.4987 0.0000
Mg ×3 at 0.0043 0.5021 0.5000
Mg ×6 at 0.1653 0.8347 0.2411
Mg ×2 at 0.6667 0.3333 0.2535
Mn ×1 at 0.0000 0.0000 0.0000
Volume 361.8 Å³ per formula unit, formation energy 85 kJ/mol
Same arrangement of atoms: CaMg14Bi, Mg14NbCu, Mg14VAl, Mg14HfNb

### Na8MgMn2O8
Space group P1 (No. 1), 19 atoms in the conventional cell
Cell: a = 5.410 Å, b = 5.960 Å, c = 9.035 Å, α = 72.38 °, β = 85.32 °, γ = 69.64 °
Na ×1 at 0.0239 0.4226 0.1740
Na ×1 at 0.5313 0.9103 0.1570
Na ×1 at 0.5313 0.3556 0.3267
Na ×1 at 0.0417 0.8444 0.3286
Na ×1 at 0.0371 0.2000 0.5283
Na ×1 at 0.6856 0.3258 0.6953
Na ×1 at 0.0367 0.6261 0.7625
Na ×1 at 0.5569 0.5197 0.9765
Mg ×1 at 0.4649 0.9678 0.7714
Mn ×1 at 0.5474 0.8407 0.4990
Mn ×1 at 0.9984 0.9802 0.9919
O ×1 at 0.2403 0.7023 0.1248
O ×1 at 0.8260 0.1664 0.1214
O ×1 at 0.7464 0.5915 0.4085
O ×1 at 0.3079 0.0714 0.3467
O ×1 at 0.6472 0.0632 0.5729
O ×1 at 0.4373 0.6877 0.7105
O ×1 at 0.7494 0.8433 0.9263
O ×1 at 0.1073 0.1888 0.7987
Volume 260.2 Å³ per formula unit, formation energy −3262 kJ/mol

### Na2MgMn4O8
Space group P1 (No. 1), 15 atoms in the conventional cell
Cell: a = 3.126 Å, b = 5.300 Å, c = 10.367 Å, α = 90.43 °, β = 90.90 °, γ = 103.82 °
Na ×1 at 0.4824 0.3588 0.1833
Na ×1 at 0.6180 0.7030 0.7648
Mg ×1 at 0.7397 0.8780 0.2584
Mn ×1 at 0.8725 0.2327 0.9150
Mn ×1 at 0.2102 0.7432 0.4908
Mn ×1 at 0.8351 0.2033 0.5926
Mn ×1 at 0.2065 0.7928 0.0360
O ×1 at 0.1976 0.9657 0.6295
O ×1 at 0.2321 0.9886 0.8876
O ×1 at 0.7023 0.0002 0.4284
O ×1 at 0.7664 0.0553 0.0931
O ×1 at 0.1537 0.6767 0.2218
O ×1 at 0.9640 0.3699 0.7511
O ×1 at 0.6596 0.5067 0.5146
O ×1 at 0.6855 0.5376 0.9830
Volume 166.7 Å³ per formula unit, formation energy −2905 kJ/mol

### NaMgMn4O8
Space group Cm (No. 8), 28 atoms in the conventional cell
Cell: a = 10.752 Å, b = 5.634 Å, c = 6.273 Å, β = 124.01 °
Na ×2 at 0.5037 0.5000 0.4964
Mg ×2 at 0.6786 0.0000 0.4494
Mn ×2 at 0.0059 0.0000 0.0062
Mn ×4 at 0.2485 0.2478 0.0115
Mn ×2 at 0.9728 0.5000 0.9490
O ×2 at 0.2165 0.0000 0.1857
O ×4 at 0.5070 0.2384 0.2079
O ×2 at 0.2482 0.5000 0.2140
O ×2 at 0.7478 0.5000 0.8093
O ×4 at 0.4961 0.2617 0.7875
O ×2 at 0.7794 0.0000 0.8263
Volume 157.5 Å³ per formula unit, formation energy −2837 kJ/mol

* * *

# Relaxed crystal structures (±3 kJ/mol per atom)

Na2MgMn4O8
Space group P1 (No. 1), 15 atoms in the conventional cell
Cell: a = 3.180 Å, b = 5.282 Å, c = 10.034 Å, α = 89.90 °, β = 89.89 °, γ = 77.87 °
Na ×1 at 0.4918 0.3317 0.7475; neighbours 6 O at 2.26–2.78 Å
Na ×1 at 0.4408 0.6899 0.2511; neighbours 8 O at 2.26–2.66 Å
Mg ×1 at 0.2901 0.8527 0.7506; neighbours 4 O at 1.88–1.91 Å
Mn ×1 at 0.2090 0.2055 0.0840; neighbours 5 O at 1.85–2.15 Å
Mn ×1 at 0.8224 0.7568 0.5318; neighbours 6 O at 1.85–2.43 Å
Mn ×1 at 0.2067 0.2060 0.4162; neighbours 5 O at 1.85–2.15 Å
Mn ×1 at 0.8210 0.7556 0.9698; neighbours 6 O at 1.85–2.45 Å
O ×1 at 0.8327 0.9658 0.3837; neighbours 3 Mn at 1.85–2.15 Å, 2 Na at 2.49–2.54 Å
O ×1 at 0.8346 0.9654 0.1168; neighbours 3 Mn at 1.85–2.15 Å, 2 Na at 2.50–2.54 Å
O ×1 at 0.3278 0.0273 0.5892; neighbours 1 Mg at 1.88 Å, 3 Mn at 1.97–2.43 Å, 1 Na at 2.40 Å
O ×1 at 0.3328 0.0270 0.9112; neighbours 1 Mg at 1.88 Å, 3 Mn at 1.97–2.45 Å, 1 Na at 2.42 Å
O ×1 at 0.8636 0.6526 0.7487; neighbours 2 Mg at 1.89–1.91 Å, 2 Mn at 2.24–2.28 Å, 2 Na at 2.26–2.33 Å
O ×1 at 0.0946 0.3572 0.2499; neighbours 2 Mn at 1.85 Å, 2 Na at 2.26–2.42 Å
O ×1 at 0.3487 0.5219 0.4941; neighbours 3 Mn at 1.90–2.18 Å, 2 Na at 2.63–2.74 Å
O ×1 at 0.3494 0.5220 0.0054; neighbours 3 Mn at 1.90–2.16 Å, 2 Na at 2.66–2.78 Å
Volume 164.8 Å³ per formula unit, formation energy -2905 kJ/mol

Na2MgMn2O8
Space group Amm2 (No. 38), 26 atoms in the conventional cell
Cell: a = 6.347 Å, b = 6.029 Å, c = 9.133 Å
Na ×4 at 0.7524 0.0000 0.0032; neighbours 6 O at 2.31–2.44 Å
Mg ×2 at 0.5000 0.0000 0.3487; neighbours 4 O at 1.97–2.01 Å
Mn ×2 at 0.0000 0.0000 0.3609; neighbours 4 O at 1.61–1.70 Å
Mn ×2 at 0.5000 0.0000 0.6433; neighbours 4 O at 1.60–1.73 Å
O ×4 at 0.5000 0.7866 0.5174; neighbours 1 Mn at 1.73 Å, 1 Mg at 2.01 Å, 2 Na at 2.36 Å
O ×4 at 0.0000 0.7777 0.4594; neighbours 1 Mn at 1.61 Å, 2 Na at 2.33 Å
O ×4 at 0.2201 0.0000 0.2555; neighbours 1 Mn at 1.70 Å, 1 Mg at 1.97 Å, 1 Na at 2.31 Å
O ×4 at 0.7119 0.0000 0.7380; neighbours 1 Mn at 1.60 Å, 1 Na at 2.44 Å
Volume 174.8 Å³ per formula unit, formation energy -2085 kJ/mol

NaMgMnO2
Space group Cm (No. 8), 10 atoms in the conventional cell
Cell: a = 5.451 Å, b = 3.181 Å, c = 8.424 Å, β = 102.89 °
Na ×2 at 0.1953 0.0000 0.6331; neighbours 3 O at 2.33 Å
Mg ×2 at 0.2202 0.5000 0.2343; neighbours 3 O at 2.01 Å
Mn ×2 at 0.4663 0.5000 0.9302; neighbours 6 O at 2.08–2.50 Å
O ×2 at 0.5897 0.0000 0.8098; neighbours 3 Mn at 2.08 Å, 3 Na at 2.33 Å
O ×2 at 0.8493 0.5000 0.1308; neighbours 3 Mg at 2.01 Å, 3 Mn at 2.38–2.50 Å
Volume 71.2 Å³ per formula unit, formation energy -880 kJ/mol

NaMgMnO2
Space group P1 (No. 1), 5 atoms in the conventional cell
Cell: a = 3.160 Å, b = 3.164 Å, c = 8.396 Å, α = 79.58 °, β = 79.39 °, γ = 60.11 °
Na ×1 at 0.7588 0.7969 0.6332; neighbours 3 O at 2.33 Å
Mg ×1 at 0.2253 0.2797 0.2342; neighbours 3 O at 2.02 Å
Mn ×1 at 0.9935 0.0356 0.9304; neighbours 6 O at 2.08–2.47 Å
O ×1 at 0.5930 0.6466 0.1305; neighbours 3 Mg at 2.02 Å, 3 Mn at 2.44–2.47 Å
O ×1 at 0.3668 0.4078 0.8098; neighbours 3 Mn at 2.08 Å, 3 Na at 2.33 Å
Volume 71.1 Å³ per formula unit, formation energy -880 kJ/mol

Na2MgMn4O8
Space group P1 (No. 1), 15 atoms in the conventional cell
Cell: a = 2.974 Å, b = 5.269 Å, c = 10.827 Å, α = 103.11 °, β = 96.41 °, γ = 92.25 °
Na ×1 at 0.6972 0.7451 0.2088; neighbours 5 O at 2.14–2.41 Å
Na ×1 at 0.1639 0.1308 0.8068; neighbours 6 O at 2.22–2.56 Å
Mg ×1 at 0.5310 0.4551 0.6580; neighbours 4 O at 1.90–2.02 Å
Mn ×1 at 0.1458 0.7144 0.9450; neighbours 5 O at 1.89–2.12 Å
Mn ×1 at 0.3940 0.2538 0.3380; neighbours 6 O at 1.93–2.55 Å
Mn ×1 at 0.9830 0.8607 0.5341; neighbours 5 O at 1.94–2.07 Å
Mn ×1 at 0.8008 0.2029 0.0705; neighbours 6 O at 1.90–2.29 Å
O ×1 at 0.5264 0.0680 0.6210; neighbours 2 Mn at 1.94–1.96 Å, 1 Mg at 1.99 Å, 2 Na at 2.35–2.56 Å
O ×1 at 0.6999 0.9473 0.9128; neighbours 3 Mn at 1.90–2.12 Å, 2 Na at 2.22–2.24 Å
O ×1 at 0.9071 0.0670 0.3919; neighbours 3 Mn at 1.94–2.07 Å, 1 Na at 2.30 Å
O ×1 at 0.2083 0.9596 0.1137; neighbours 4 Mn at 1.90–2.55 Å, 2 Na at 2.18–2.32 Å
O ×1 at 0.8760 0.3844 0.2534; neighbours 3 Mn at 1.93–1.98 Å, 1 Na at 2.14 Å
O ×1 at 0.0805 0.5372 0.7704; neighbours 1 Mn at 1.89 Å, 2 Mg at 1.90 Å, 1 Na at 2.28 Å
O ×1 at 0.4576 0.6040 0.5013; neighbours 3 Mn at 1.97–2.23 Å, 1 Mg at 2.02 Å
O ×1 at 0.3677 0.4323 0.0180; neighbours 3 Mn at 1.93–2.23 Å, 2 Na at 2.41–2.47 Å
Volume 163.8 Å³ per formula unit, formation energy -3034 kJ/mol

Na2MgMn2O4
Space group Cm (No. 8), 18 atoms in the conventional cell
Cell: a = 13.042 Å, b = 3.213 Å, c = 5.283 Å, β = 90.93 °
Na ×2 at 0.2716 0.5000 0.7353; neighbours 6 O at 2.34–3.02 Å
Na ×2 at 0.6711 0.5000 0.1332; neighbours 6 O at 2.40–2.97 Å
Mg ×2 at 0.5662 0.0000 0.5517; neighbours 4 O at 1.94–2.03 Å
Mn ×2 at 0.4739 0.5000 0.9392; neighbours 6 O at 2.16–2.51 Å
Mn ×2 at 0.3770 0.0000 0.3217; neighbours 4 O at 2.01–2.12 Å
O ×2 at 0.4224 0.0000 0.6939; neighbours 1 Mg at 2.03 Å, 3 Mn at 2.04–2.16 Å, 2 Na at 2.55 Å
O ×2 at 0.5291 0.0000 0.1863; neighbours 1 Mg at 1.98 Å, 3 Mn at 2.12–2.18 Å, 2 Na at 2.47 Å
O ×2 at 0.6311 0.5000 0.6843; neighbours 2 Mg at 1.94 Å, 4 Na at 2.42–2.97 Å, 1 Mn at 2.47 Å
O ×2 at 0.3071 0.5000 0.1710; neighbours 3 Mn at 2.01–2.51 Å, 4 Na at 2.34–3.02 Å
Volume 110.7 Å³ per formula unit, formation energy -1757 kJ/mol

NaMg6MnO8
Space group P4/mmm (No. 123), 16 atoms in the conventional cell
Cell: a = 4.214 Å, c = 8.437 Å
Na ×1 at 0.0000 0.0000 0.0000; neighbours 6 O at 2.11–2.23 Å
Mg ×1 at 0.5000 0.5000 0.5000; neighbours 6 O at 2.11–2.22 Å
Mg ×1 at 0.0000 0.0000 0.5000; neighbours 6 O at 1.99–2.11 Å
Mg ×4 at 0.5000 0.0000 0.2484; neighbours 6 O at 2.10–2.12 Å
Mn ×1 at 0.5000 0.5000 0.0000; neighbours 6 O at 2.00–2.11 Å
O ×2 at 0.5000 0.5000 0.2369; neighbours 1 Mn at 2.00 Å, 5 Mg at 2.11–2.22 Å
O ×2 at 0.0000 0.0000 0.2640; neighbours 5 Mg at 1.99–2.11 Å, 1 Na at 2.23 Å
O ×2 at 0.5000 0.0000 0.0000; neighbours 2 Mg at 2.10 Å, 2 Mn at 2.11 Å, 2 Na at 2.11 Å
O ×2 at 0.5000 0.0000 0.5000; neighbours 6 Mg at 2.11–2.12 Å
Volume 149.8 Å³ per formula unit, formation energy -4271 kJ/mol
Same arrangement of atoms: Mg6NiMnO8, Mg6YNbO8, CaMg6NbO8, Mg6CoNiO8

Na2MgMn2O4
Space group Cm (No. 8), 18 atoms in the conventional cell
Cell: a = 10.751 Å, b = 2.972 Å, c = 7.773 Å, β = 117.80 °
Na ×2 at 0.4908 0.0000 0.1391; neighbours 4 O at 2.26–2.38 Å
Na ×2 at 0.8875 0.0000 0.7437; neighbours 6 O at 2.35–2.72 Å
Mg ×2 at 0.7584 0.5000 0.3705; neighbours 4 O at 1.93–2.05 Å
Mn ×2 at 0.0858 0.0000 0.5677; neighbours 5 O at 2.06–2.24 Å
Mn ×2 at 0.2060 0.5000 0.9763; neighbours 4 O at 1.96 Å
O ×2 at 0.6724 0.0000 0.4434; neighbours 2 Mg at 1.97 Å, 2 Mn at 2.20 Å, 2 Na at 2.26–2.40 Å
O ×2 at 0.9529 0.5000 0.5659; neighbours 1 Mg at 1.93 Å, 2 Mn at 2.06 Å, 2 Na at 2.35 Å
O ×2 at 0.7672 0.5000 0.8686; neighbours 3 Mn at 1.96–2.24 Å, 3 Na at 2.34–2.45 Å
O ×2 at 0.6373 0.5000 0.0748; neighbours 2 Mn at 1.97 Å, 1 Mg at 2.05 Å, 3 Na at 2.38–2.72 Å
Volume 109.8 Å³ per formula unit, formation energy -1721 kJ/mol